Ho2Ge2O7 polymorphs (calculated, ±7 kJ/mol)

A) P4_12_12, 141.8 Å³ per formula unit, relative energy 11.1 kJ/mol; a = 6.781 Å, c = 12.339 Å
   Ho: 7 O at 2.21–2.54 Å
   Ge: 4 O at 1.73–1.77 Å
   O: 1 to 2 Ge at 1.73–1.77 Å, 0 to 3 Ho at 2.21–2.54 Å
B) Fd-3m, 119.7 Å³ per formula unit, relative energy 0.0 kJ/mol; a = 9.858 Å
   Ho: 8 O at 2.13–2.44 Å
   Ge: 6 O at 1.90 Å
   O: 2 to 4 Ho at 2.13–2.44 Å, 0 to 2 Ge at 1.90 Å
C) C2/m, 152.7 Å³ per formula unit, relative energy 26.5 kJ/mol; a = 6.983 Å, b = 9.085 Å, c = 4.922 Å, β = 101.9 °
   Ho: 6 O at 2.23–2.30 Å
   Ge: 4 O at 1.74 Å
   O: 1 to 2 Ge at 1.74 Å, 0 to 2 Ho at 2.23–2.30 Å
D) P-1, 138.1 Å³ per formula unit, relative energy 31.9 kJ/mol; a = 6.741 Å, b = 6.743 Å, c = 12.233 Å, α = 91.3 °, β = 96.0 °, γ = 92.1 °
   Ho: 8 O at 2.21–3.20 Å
   Ge: 4 O at 1.72–1.85 Å
   O: 1 to 2 Ge at 1.72–1.85 Å, 1 to 3 Ho at 2.21–3.20 Å


HoHO2 polymorphs (±0.6 kcal/mol)

a) Pmn2_1, 45.8 Å³ per formula unit, energy above the lowest 3.7 kcal/mol
   Ho: 6 O at 2.19–2.38 Å
   H: 1 O at 0.99 Å
   O: 1 H at 0.99 Å, 3 Ho at 2.36 Å
   O: 3 Ho at 2.19–2.21 Å
b) P2_1/m, 43.3 Å³ per formula unit, energy above the lowest 0.0 kcal/mol
   Ho: 7 O at 2.26–2.42 Å
   H: 1 O at 0.96 Å
   O: 4 Ho at 2.26–2.29 Å
   O: 1 H at 0.96 Å, 3 Ho at 2.35–2.42 Å
c) P6_3mc, 50.8 Å³ per formula unit, energy above the lowest 8.9 kcal/mol
   Ho: 6 O at 2.21–2.35 Å
   H: 1 O at 0.99 Å
   O: 1 H at 0.99 Å, 3 Ho at 2.35 Å
   O: 3 Ho at 2.21 Å


HoHg2 polymorphs (±1.9 kJ/mol)

A) P6/mmm, 68.1 Å³ per formula unit, energy above the lowest 0.0 kJ/mol
   Ho: 12 Hg at 3.25 Å, 2 Ho at 3.40 Å
   Hg: 3 Hg at 2.77 Å, 6 Ho at 3.25 Å

B) I4/mmm, 68.4 Å³ per formula unit, energy above the lowest 28.1 kJ/mol
   Ho: 10 Hg at 3.13–3.65 Å, 4 Ho at 3.51 Å
   Hg: 4 Hg at 3.04 Å, 5 Ho at 3.13–3.65 Å


Mixtures of solids and their lowest-energy products at 0 K

HoI3 + CoI2: no products of lower energy found
Tm2Te3 + BeTe: no products of lower energy found
PrCl3 + Mn: no products of lower energy found
RuBr3 + YbBr3: no products of lower energy found